# Crystal structures (calculated, machine-learned potential, ±0.05 eV/atom)

Be3Mn2Si3O12
Space group P2_1/c (No. 14), 80 atoms in the conventional cell
Cell: a = 7.885 Å, b = 7.323 Å, c = 15.702 Å, β = 119.17 °
Mn ×4 at 0.8368 0.4616 0.5908
Mn ×4 at 0.1891 0.5563 0.9345
Be ×4 at 0.1961 0.8319 0.2673
Be ×4 at 0.8372 0.6610 0.8996
Be ×4 at 0.5240 0.1643 0.9172
Si ×4 at 0.1891 0.2163 0.2685
Si ×4 at 0.5361 0.7314 0.4188
Si ×4 at 0.8389 0.2330 0.4020
O ×4 at 0.2793 0.1322 0.5413
O ×4 at 0.2280 0.0242 0.3283
O ×4 at 0.6370 0.5302 0.4641
O ×4 at 0.9337 0.0343 0.3948
O ×4 at 0.9202 0.1261 0.8511
O ×4 at 0.0651 0.7704 0.9751
O ×4 at 0.7193 0.6289 0.6430
O ×4 at 0.7338 0.7316 0.3059
O ×4 at 0.3837 0.7217 0.3083
O ×4 at 0.6159 0.2281 0.3669
O ×4 at 0.0518 0.7203 0.3003
O ×4 at 0.4127 0.7831 0.4778
Volume 197.9 Å³ per formula unit, formation energy -2.725 eV/atom

TiMn2
Space group P6_3/mmc (No. 194), 12 atoms in the conventional cell
Cell: a = 4.784 Å, c = 7.879 Å
Ti ×4 at 0.3333 0.6667 0.4368
Mn ×6 at 0.6551 0.8275 0.7500
Mn ×2 at 0.0000 0.0000 0.5000
Volume 39.0 Å³ per formula unit, formation energy -0.236 eV/atom

TlBi3Se6
Space group P1 (No. 1), 10 atoms in the conventional cell
Cell: a = 3.141 Å, b = 5.851 Å, c = 33.828 Å, α = 89.30 °, β = 87.94 °, γ = 87.90 °
Tl ×1 at 0.1923 0.9852 0.9296
Bi ×1 at 0.9958 0.0001 0.5012
Bi ×1 at 0.9641 0.0230 0.1133
Bi ×1 at 0.8022 0.5395 0.0232
Se ×1 at 0.9493 0.0220 0.1895
Se ×1 at 0.7100 0.8973 0.8414
Se ×1 at 0.7981 0.5213 0.1033
Se ×1 at 0.7218 0.5209 0.8580
Se ×1 at 0.6852 0.4780 0.9269
Se ×1 at 0.6812 0.0126 0.0137
Volume 620.8 Å³ per formula unit, formation energy 0.209 eV/atom


# Polymorphs of Be13Mo (±9 kJ/mol)

a) P1, 121.9 Å³ per formula unit, relative energy 40.3 kJ/mol; a = 7.961 Å, b = 8.705 Å, c = 8.733 Å, α = 60.7 °, β = 72.0 °, γ = 69.7 °
   Be: 5 to 12 Be at 1.96–2.40 Å, 0 to 4 Mo at 2.29–3.09 Å
   Mo: 14 to 17 Be at 2.29–3.09 Å, 2 to 3 Mo at 2.84–3.59 Å
b) P1, 120.8 Å³ per formula unit, relative energy 0.0 kJ/mol; a = 7.594 Å, b = 7.673 Å, c = 9.202 Å, α = 71.2 °, β = 82.0 °, γ = 72.3 °
   Be: 6 to 11 Be at 1.99–2.40 Å, 0 to 4 Mo at 2.30–2.94 Å
   Mo: 13 to 16 Be at 2.30–2.94 Å, 2 to 3 Mo at 3.00–3.44 Å


# Crystal structure (±5 kJ/mol per atom)

### Be12Mo
Space group I4/mmm (No. 139), 26 atoms in the conventional cell
Cell: a = 7.201 Å, c = 4.202 Å
Be ×8 at 0.7500 0.2500 0.2500; neighbours 10 Be at 2.10–2.21 Å, 2 Mo at 2.75 Å
Be ×8 at 0.3505 0.0000 0.0000; neighbours 9 Be at 2.15–2.34 Å, 1 Mo at 2.52 Å
Be ×8 at 0.7890 0.0000 0.5000; neighbours 10 Be at 2.10–2.34 Å, 2 Mo at 2.59 Å
Mo ×2 at 0.0000 0.0000 0.0000; neighbours 20 Be at 2.52–2.75 Å
Volume 108.9 Å³ per formula unit, formation energy -144 kJ/mol
Same arrangement of atoms: Be12Mn, Mg12Nd, Be12Pt, Be12Pd